Crystal structures (calculated, from a machine-learned potential, ±0.05 eV per atom)

Li2MnSO4F3
Space group P2_1/c (No. 14), 44 atoms in the conventional cell
Cell: a = 7.430 Å, b = 7.195 Å, c = 10.641 Å, β = 116.16 °
Li ×4 at 0.4639 0.4563 0.2852; neighbours 1 F at 1.88 Å, 3 O at 1.91–2.10 Å
Li ×4 at 0.7932 0.3343 0.1558; neighbours 2 F at 1.77–1.87 Å, 2 O at 1.93–2.20 Å
Mn ×2 at 0.0000 0.0000 0.5000; neighbours 4 F at 1.82–2.10 Å, 2 O at 1.95 Å
Mn ×2 at 0.0000 0.0000 0.0000; neighbours 4 F at 1.78–1.98 Å, 2 O at 2.10 Å
S ×4 at 0.3657 0.2658 0.0144; neighbours 4 O at 1.44–1.50 Å
O ×4 at 0.2919 0.1057 0.0671; neighbours 1 S at 1.49 Å, 1 Li at 2.10 Å, 1 Mn at 2.10 Å
O ×4 at 0.1967 0.1001 0.4429; neighbours 1 S at 1.50 Å, 1 Mn at 1.95 Å, 1 Li at 2.20 Å
O ×4 at 0.4414 0.2099 0.9169; neighbours 1 S at 1.44 Å, 1 Li at 1.91 Å
O ×4 at 0.5243 0.1455 0.6377; neighbours 1 S at 1.47 Å, 2 Li at 1.93–1.95 Å
F ×4 at 0.9365 0.0850 0.8284; neighbours 1 Li at 1.77 Å, 1 Mn at 1.78 Å
F ×4 at 0.1955 0.9721 0.6783; neighbours 1 Mn at 1.82 Å, 1 Li at 1.88 Å
F ×4 at 0.9215 0.2599 0.5521; neighbours 1 Li at 1.87 Å, 2 Mn at 1.98–2.10 Å
Volume 127.7 Å³ per formula unit, formation energy −25.88 eV per formula unit

YFeCo3B
Space group P6/mmm (No. 191), 12 atoms in the conventional cell
Cell: a = 5.068 Å, c = 6.776 Å
Y ×1 at 0.0000 0.0000 0.0000; neighbours 6 Fe at 2.93 Å, 12 Co at 3.20 Å, 2 Y at 3.39 Å
Y ×1 at 0.0000 0.0000 0.5000; neighbours 12 Co at 2.91 Å, 6 B at 2.93 Å, 2 Y at 3.39 Å
Fe ×2 at 0.6667 0.3333 0.0000; neighbours 6 Co at 2.44 Å, 3 Fe at 2.93 Å, 3 Y at 2.93 Å
Co ×6 at 0.5000 0.5000 0.7114; neighbours 2 B at 2.05 Å, 2 Fe at 2.44 Å, 5 Co at 2.53–2.87 Å, 4 Y at 2.91–3.20 Å
B ×2 at 0.6667 0.3333 0.5000; neighbours 6 Co at 2.05 Å, 3 Y at 2.93 Å
Volume 75.4 Å³ per formula unit, formation energy −1.79 eV per formula unit
Same arrangement of atoms: SmCo3NiB

Mn4Nb2O9
Space group Cc (No. 9), 60 atoms in the conventional cell
Cell: a = 9.894 Å, b = 5.302 Å, c = 13.187 Å, β = 92.75 °
Mn ×4 at 0.0078 0.0056 0.4977; neighbours 6 O at 2.08–2.30 Å
Mn ×4 at 0.0405 0.9877 0.7370; neighbours 6 O at 2.07–2.38 Å
Mn ×4 at 0.3820 0.0172 0.4053; neighbours 6 O at 2.12–2.29 Å
Mn ×4 at 0.2095 0.4999 0.0744; neighbours 6 O at 2.09–2.40 Å
Nb ×4 at 0.3312 0.0077 0.1625; neighbours 6 O at 1.87–2.23 Å
Nb ×4 at 0.1684 0.4827 0.8404; neighbours 6 O at 1.86–2.29 Å
O ×4 at 0.1531 0.8717 0.6050; neighbours 1 Nb at 1.99 Å, 3 Mn at 2.09–2.20 Å
O ×4 at 0.4724 0.8825 0.2584; neighbours 2 Nb at 1.95–2.29 Å, 2 Mn at 2.10–2.29 Å
O ×4 at 0.3107 0.3584 0.9226; neighbours 1 Nb at 1.86 Å, 3 Mn at 2.13–2.40 Å
O ×4 at 0.0384 0.7951 0.3673; neighbours 1 Nb at 2.00 Å, 3 Mn at 2.07–2.21 Å
O ×4 at 0.3657 0.8086 0.0487; neighbours 1 Nb at 1.88 Å, 3 Mn at 2.12–2.30 Å
O ×4 at 0.2079 0.3029 0.7137; neighbours 2 Nb at 1.98–2.18 Å, 2 Mn at 2.11–2.38 Å
O ×4 at 0.0840 0.3546 0.4568; neighbours 1 Nb at 1.98 Å, 3 Mn at 2.08–2.25 Å
O ×4 at 0.4128 0.3138 0.1313; neighbours 1 Nb at 1.87 Å, 3 Mn at 2.12–2.33 Å
O ×4 at 0.2437 0.8090 0.7969; neighbours 2 Nb at 1.98–2.23 Å, 2 Mn at 2.14–2.33 Å
Volume 172.7 Å³ per formula unit, formation energy −37.20 eV per formula unit